Relaxed crystal structures (computed, ±5 kJ/mol per atom)

### CsGaTe2
Space group C2/c (No. 15), 64 atoms in the conventional cell
Cell: a = 11.804 Å, b = 11.797 Å, c = 17.796 Å, β = 99.54 °
Cs ×8 at 0.0373 0.8128 0.8998; neighbours 8 Te at 3.76–4.19 Å, 7 Cs at 4.17–5.92 Å
Cs ×8 at 0.2143 0.5626 0.6070; neighbours 8 Te at 3.85–4.21 Å, 6 Cs at 4.17–5.99 Å, 2 Ga at 4.43 Å
Ga ×8 at 0.8962 0.1886 0.8299; neighbours 4 Te at 2.60–2.65 Å, 1 Cs at 4.44 Å
Ga ×8 at 0.8561 0.4365 0.6708; neighbours 4 Te at 2.60–2.64 Å, 1 Cs at 4.43 Å
Te ×8 at 0.7381 0.6876 0.2503; neighbours 2 Ga at 2.60 Å, 4 Cs at 3.85–3.88 Å
Te ×4 at 0.0000 0.5747 0.7500; neighbours 2 Ga at 2.60 Å, 4 Cs at 3.85–3.88 Å
Te ×4 at 0.0000 0.9493 0.2500; neighbours 2 Ga at 2.60 Å, 4 Cs at 3.85–3.88 Å
Te ×8 at 0.9565 0.6871 0.0779; neighbours 2 Ga at 2.63 Å, 4 Cs at 3.76–4.21 Å
Te ×8 at 0.2925 0.4379 0.4208; neighbours 2 Ga at 2.64 Å, 4 Cs at 3.78–4.19 Å
Volume 152.7 Å³ per formula unit, formation energy -348 kJ/mol

### C2HN2O4
Space group P2_1 (No. 4), 18 atoms in the conventional cell
Cell: a = 3.203 Å, b = 11.377 Å, c = 6.838 Å, β = 102.88 °
H ×2 at 0.8158 0.0422 0.2998; neighbours 1 N at 1.06 Å
C ×2 at 0.9010 0.1655 0.7630; neighbours 2 O at 1.16 Å
C ×2 at 0.3851 0.8474 0.7276; neighbours 2 O at 1.16 Å
N ×2 at 0.5282 0.4183 0.8387; neighbours 1 N at 1.17 Å
N ×2 at 0.4875 0.5011 0.7337; neighbours 1 H at 1.06 Å, 1 N at 1.17 Å
O ×2 at 0.5777 0.7631 0.7831; neighbours 1 C at 1.16 Å
O ×2 at 0.9929 0.2020 0.6196; neighbours 1 C at 1.16 Å
O ×2 at 0.8078 0.1281 0.9048; neighbours 1 C at 1.16 Å
O ×2 at 0.1929 0.9319 0.6704; neighbours 1 C at 1.16 Å
Volume 121.5 Å³ per formula unit, formation energy -631 kJ/mol

### Pr4As2S9
Space group Pbcn (No. 60), 60 atoms in the conventional cell
Cell: a = 28.892 Å, b = 6.973 Å, c = 7.006 Å
Pr ×8 at 0.9434 0.2053 0.0433; neighbours 8 S at 2.81–3.21 Å
Pr ×8 at 0.7929 0.2966 0.3238; neighbours 7 S at 2.80–2.97 Å
As ×8 at 0.5957 0.1961 0.0783; neighbours 3 S at 2.23–2.27 Å
S ×4 at 0.5000 0.4376 0.2500; neighbours 4 Pr at 2.81–2.87 Å
S ×8 at 0.7349 0.4992 0.5757; neighbours 4 Pr at 2.80–2.84 Å
S ×8 at 0.9594 0.4158 0.3850; neighbours 1 As at 2.23 Å, 3 Pr at 2.85–3.21 Å
S ×8 at 0.8562 0.4446 0.0237; neighbours 1 As at 2.27 Å, 3 Pr at 2.93–3.02 Å
S ×8 at 0.8800 0.0748 0.3704; neighbours 1 As at 2.27 Å, 3 Pr at 2.94–3.07 Å
Volume 352.9 Å³ per formula unit, formation energy -2449 kJ/mol

### RuIr
Space group P-6m2 (No. 187), 2 atoms in the conventional cell
Cell: a = 2.708 Å, c = 4.319 Å
Ir ×1 at 0.6667 0.3333 0.5000; neighbours 6 Ru at 2.67 Å, 6 Ir at 2.71 Å
Ru ×1 at 0.3333 0.6667 0.0000; neighbours 6 Ir at 2.67 Å, 6 Ru at 2.71 Å
Volume 27.4 Å³ per formula unit, formation energy -8 kJ/mol
Same arrangement of atoms: RuPd, TiAl, PmY, PtAu

### NaSb3O8
Space group P2_1/c (No. 14), 48 atoms in the conventional cell
Cell: a = 7.418 Å, b = 5.133 Å, c = 15.207 Å, β = 107.65 °
Na ×4 at 0.7206 0.7676 0.5755; neighbours 7 O at 2.19–2.87 Å
Sb ×4 at 0.9763 0.2731 0.6657; neighbours 6 O at 1.94–2.04 Å
Sb ×4 at 0.2333 0.7725 0.5833; neighbours 6 O at 1.91–2.23 Å
Sb ×4 at 0.4856 0.2739 0.6622; neighbours 6 O at 1.91–2.14 Å
O ×4 at 0.8750 0.1121 0.5415; neighbours 2 Sb at 1.92–1.99 Å, 1 Na at 2.25 Å
O ×4 at 0.0230 0.5911 0.6018; neighbours 2 Sb at 1.91–1.98 Å, 1 Na at 2.34 Å
O ×4 at 0.3498 0.4637 0.5527; neighbours 2 Sb at 1.93 Å, 1 Na at 2.21 Å
O ×4 at 0.4695 0.9600 0.5920; neighbours 2 Sb at 1.92–1.97 Å, 2 Na at 2.19–2.87 Å
O ×4 at 0.7236 0.4041 0.6573; neighbours 2 Sb at 1.91–1.96 Å, 1 Na at 2.24 Å
O ×4 at 0.9118 0.9474 0.7169; neighbours 2 Sb at 1.94–1.96 Å, 1 Na at 2.38 Å
O ×4 at 0.2208 0.1019 0.6596; neighbours 3 Sb at 2.04–2.14 Å
O ×4 at 0.4105 0.6033 0.7167; neighbours 3 Sb at 1.97–2.23 Å
Volume 137.9 Å³ per formula unit, formation energy -1943 kJ/mol

### Mg6FeCu
Space group Amm2 (No. 38), 16 atoms in the conventional cell
Cell: a = 4.758 Å, b = 6.112 Å, c = 10.382 Å
Mg ×4 at 0.0000 0.7485 0.0836; neighbours 8 Mg at 2.97–3.07 Å, 2 Fe at 2.99–3.03 Å, 2 Cu at 3.01 Å
Mg ×4 at 0.5000 0.7509 0.9106; neighbours 8 Mg at 2.90–3.13 Å, 2 Fe at 2.94 Å, 2 Cu at 2.94 Å
Mg ×2 at 0.5000 0.5000 0.1730; neighbours 2 Fe at 2.90 Å, 10 Mg at 2.90–3.13 Å
Mg ×2 at 0.5000 0.5000 0.6730; neighbours 2 Cu at 2.90 Å, 10 Mg at 2.91–3.12 Å
Fe ×2 at 0.0000 0.5000 0.3320; neighbours 10 Mg at 2.90–3.03 Å, 2 Cu at 3.06 Å
Cu ×2 at 0.0000 0.5000 0.8330; neighbours 10 Mg at 2.90–3.01 Å, 2 Fe at 3.06 Å
Volume 151.0 Å³ per formula unit, formation energy 131 kJ/mol